# Lowest-energy products of mixtures of solids, 0 K (computed, machine-learned potential)

CdTe + Lu2Te3: no products of lower energy found
PdO + Zn ⟶ Pd + ZnO   -2.48 ± 0.06 eV
2 RhI3 + 3 Co ⟶ 2 Rh + 3 CoI2   -0.04 ± 0.2 eV

* * *

PtI2 + Cd = Pt + CdI2
Formation energies (eV): PtI2 -0.35; Cd 0.00; Pt 0.00; CdI2 -2.13.
ΔE = 1×(0.00) + 1×(-2.13) − 1×(-0.35) − 1×(0.00) = -1.78 ± 0.08 eV

NaCl + Be: no products of lower energy found

PCl3 + PbCl2: no products of lower energy found

Li2S + W: no products of lower energy found

Sm2Te3 + Ag: no products of lower energy found

2 CCl3 + 3 Pt = 2 C + 3 PtCl2
Formation energies (eV): CCl3 -1.145; Pt 0.000; C 0.000; PtCl2 -1.373.
ΔE = 2×(0.000) + 3×(-1.373) − 2×(-1.145) − 3×(0.000) ≈ -1.83 ± 0.2 eV

MnBr2 + GaBr3: no products of lower energy found

MgS + OsS2: no products of lower energy found

2 LiCl + Ba = 2 Li + BaCl2
Formation energies (eV): LiCl -4.25; Ba 0.00; Li 0.00; BaCl2 -8.97.
ΔE = 2×(0.00) + 1×(-8.97) − 2×(-4.25) − 1×(0.00) = -0.47 ± 0.1 eV

3 MoSe2 + 4 Sc = 3 Mo + 2 Sc2Se3
Formation energies (eV): MoSe2 -2.29; Sc 0.00; Mo 0.00; Sc2Se3 -9.85.
ΔE = 3×(0.00) + 2×(-9.85) − 3×(-2.29) − 4×(0.00) = -12.83 ± 0.5 eV

* * *

21 In2Te3 + Y2Te3 -> 6 In7Te10 + 2 YTe3   -7 ± 30 kcal/mol
2 P2S5 + 5 Zr -> 4 P + 5 ZrS2   -538 ± 15 kcal/mol

* * *

4 Hg2I2 + 4 TlI3 ⟶ 7 HgI2 + Tl4HgI6   -3.87 ± 0.2 eV
3 PmBr3 + Ce ⟶ CeBr3 + 3 PmBr2   -2.42 ± 0.3 eV
3 In2S3 + 6 Cr ⟶ 5 In + 2 Cr3S4 + InS   -2.76 ± 0.7 eV
IrF3 + NbF5: no products of lower energy found
2 CrO3 + 3 Pt ⟶ PtO2 + 2 CrPtO2   -2.19 ± 0.2 eV
Au2O3 + 2 Gd2O3 ⟶ Gd4Au2O9   -1.62 ± 0.2 eV
HoBr3 + Ta: no products of lower energy found
Nd2Se3 + ReSe2: no products of lower energy found
Dy2Se3 + ZrSe2: no products of lower energy found
3 GeSe2 + 4 Cr ⟶ 3 Ge + 2 Cr2Se3   -4.32 ± 0.5 eV